Relaxed crystal structures (calculated, ±0.7 kcal/mol per atom)

Li5MnO3F
Space group P-1 (No. 2), 40 atoms in the conventional cell
Cell: a = 4.643 Å, b = 6.652 Å, c = 13.247 Å, α = 85.79 °, β = 81.78 °, γ = 78.57 °
Li ×2 at 0.2133 0.1361 0.9251; neighbours 2 O at 1.92 Å, 2 F at 2.06–2.27 Å
Li ×2 at 0.6848 0.1482 0.4294; neighbours 2 O at 1.90 Å, 2 F at 2.04–2.13 Å
Li ×2 at 0.4346 0.6512 0.9529; neighbours 3 O at 1.87–2.05 Å, 1 F at 1.96 Å
Li ×2 at 0.9156 0.6572 0.4592; neighbours 3 O at 1.90–1.93 Å, 1 F at 1.96 Å
Li ×2 at 0.8021 0.9078 0.8240; neighbours 3 O at 1.90–1.92 Å, 1 F at 1.97 Å
Li ×2 at 0.2831 0.9145 0.3295; neighbours 3 O at 1.90–2.02 Å, 1 F at 1.95 Å
Li ×2 at 0.3499 0.8395 0.7879; neighbours 3 O at 1.87–1.94 Å, 1 F at 2.02 Å
Li ×2 at 0.8265 0.8511 0.2966; neighbours 3 O at 1.87–1.95 Å, 1 F at 2.00 Å
Li ×2 at 0.0460 0.4141 0.0768; neighbours 3 O at 1.89–1.93 Å, 1 F at 2.02 Å
Li ×2 at 0.5612 0.4160 0.5769; neighbours 3 O at 1.90–1.93 Å, 1 F at 2.01 Å
Mn ×2 at 0.0346 0.3819 0.3135; neighbours 4 O at 1.91–1.96 Å
Mn ×2 at 0.5186 0.3854 0.8045; neighbours 4 O at 2.03–2.16 Å
O ×2 at 0.7038 0.6458 0.8158; neighbours 4 Li at 1.90–2.05 Å, 2 Mn at 1.95–2.10 Å
O ×2 at 0.1513 0.6435 0.3293; neighbours 4 Li at 1.90–2.02 Å, 2 Mn at 1.96–2.16 Å
O ×2 at 0.2983 0.3966 0.9509; neighbours 5 Li at 1.87–1.92 Å, 1 Mn at 2.06 Å
O ×2 at 0.7996 0.4028 0.4447; neighbours 5 Li at 1.90–1.93 Å, 1 Mn at 1.91 Å
O ×2 at 0.4554 0.0949 0.7948; neighbours 5 Li at 1.87–1.93 Å, 1 Mn at 2.03 Å
O ×2 at 0.9431 0.1156 0.3041; neighbours 5 Li at 1.90–1.95 Å, 1 Mn at 1.92 Å
F ×2 at 0.0880 0.8564 0.9238; neighbours 6 Li at 1.96–2.27 Å
F ×2 at 0.5613 0.8558 0.4299; neighbours 6 Li at 1.95–2.13 Å
Volume 99.1 Å³ per formula unit, formation energy −511 kcal/mol

---

K
Space group Pm-3m (No. 221), 1 atoms in the conventional cell
Cell: a = 4.237 Å
K ×1 at 0.0000 0.0000 0.0000; neighbours 6 K at 4.24 Å
Volume 76.1 Å³ per formula unit, formation energy 3 kcal/mol

---

Co5P8O28
Space group P-1 (No. 2), 82 atoms in the conventional cell
Cell: a = 9.468 Å, b = 10.505 Å, c = 12.008 Å, α = 80.73 °, β = 73.22 °, γ = 66.62 °
Co ×2 at 0.7612 0.7713 0.4312; neighbours 6 O at 1.87–2.11 Å
Co ×2 at 0.3920 0.6727 0.3643; neighbours 5 O at 1.84–1.97 Å
Co ×2 at 0.5811 0.2943 0.1246; neighbours 6 O at 1.82–2.26 Å
Co ×2 at 0.8337 0.9925 0.2481; neighbours 5 O at 1.82–2.05 Å
Co ×2 at 0.8169 0.7484 0.9266; neighbours 5 O at 1.82–2.01 Å
P ×2 at 0.6700 0.8190 0.6902; neighbours 4 O at 1.51–1.61 Å
P ×2 at 0.6649 0.0439 0.0386; neighbours 4 O at 1.50–1.60 Å
P ×2 at 0.7319 0.4852 0.4131; neighbours 4 O at 1.50–1.59 Å
P ×2 at 0.6530 0.8162 0.1886; neighbours 4 O at 1.48–1.60 Å
P ×2 at 0.1002 0.7315 0.2614; neighbours 4 O at 1.50–1.58 Å
P ×2 at 0.3629 0.9261 0.4742; neighbours 4 O at 1.50–1.58 Å
P ×2 at 0.1519 0.7171 0.7667; neighbours 4 O at 1.50–1.57 Å
P ×2 at 0.2557 0.5281 0.0918; neighbours 4 O at 1.49–1.60 Å
O ×2 at 0.7068 0.1780 0.5360; neighbours 1 P at 1.52 Å, 1 Co at 1.89 Å
O ×2 at 0.0125 0.2653 0.6212; neighbours 1 P at 1.50 Å, 1 Co at 1.94 Å
O ×2 at 0.5312 0.7591 0.2537; neighbours 1 P at 1.48 Å, 1 Co at 1.97 Å
O ×2 at 0.2553 0.0210 0.5755; neighbours 1 P at 1.54 Å, 2 Co at 2.05–2.11 Å
O ×2 at 0.7978 0.5678 0.9497; neighbours 1 P at 1.49 Å, 1 Co at 1.94 Å
O ×2 at 0.7592 0.9528 0.9382; neighbours 1 P at 1.50 Å, 1 Co at 2.01 Å
O ×2 at 0.2709 0.1443 0.7303; neighbours 1 P at 1.55 Å, 2 Co at 1.99–2.05 Å
O ×2 at 0.4354 0.0376 0.8712; neighbours 2 P at 1.60 Å
O ×2 at 0.2661 0.7165 0.2591; neighbours 1 P at 1.51 Å, 1 Co at 1.87 Å
O ×2 at 0.4915 0.1914 0.2632; neighbours 1 P at 1.51 Å, 1 Co at 2.00 Å
O ×2 at 0.1033 0.8684 0.7252; neighbours 1 P at 1.51 Å, 1 Co at 1.88 Å
O ×2 at 0.9678 0.3058 0.1232; neighbours 1 P at 1.53 Å, 1 Co at 1.82 Å
O ×2 at 0.1142 0.6046 0.1979; neighbours 2 P at 1.58 Å
O ×2 at 0.6816 0.3423 0.2177; neighbours 1 P at 1.50 Å, 1 Co at 1.89 Å
O ×2 at 0.2870 0.6416 0.0079; neighbours 1 P at 1.50 Å, 1 Co at 1.93 Å
O ×2 at 0.1456 0.6358 0.6701; neighbours 2 P at 1.57–1.59 Å
O ×2 at 0.3595 0.0234 0.3589; neighbours 2 P at 1.58–1.61 Å
O ×2 at 0.6021 0.5532 0.8548; neighbours 1 P at 1.54 Å, 1 Co at 1.82 Å
O ×2 at 0.2259 0.2696 0.4133; neighbours 1 P at 1.52 Å, 1 Co at 1.88 Å
O ×2 at 0.4281 0.4744 0.6137; neighbours 1 P at 1.52 Å, 1 Co at 1.84 Å
O ×2 at 0.4549 0.8129 0.9822; neighbours 1 P at 1.52 Å, 1 Co at 2.01 Å
O ×2 at 0.4699 0.1474 0.5137; neighbours 1 P at 1.50 Å, 1 Co at 1.95 Å
O ×2 at 0.7587 0.7916 0.7827; neighbours 1 P at 1.51 Å, 1 Co at 1.90 Å
O ×2 at 0.0294 0.8651 0.1875; neighbours 1 P at 1.55 Å, 1 Co at 1.82 Å
O ×2 at 0.2359 0.9245 0.8926; neighbours 1 P at 1.57 Å, 2 Co at 1.94–2.26 Å
O ×2 at 0.7953 0.6008 0.3796; neighbours 1 P at 1.51 Å, 1 Co at 1.87 Å
O ×2 at 0.2682 0.5698 0.4637; neighbours 1 P at 1.50 Å, 1 Co at 1.94 Å
O ×2 at 0.2180 0.2686 0.9076; neighbours 1 P at 1.51 Å, 1 Co at 1.91 Å
Volume 524.0 Å³ per formula unit, formation energy −1841 kcal/mol

---

InGaSe2
Space group I4/mcm (No. 140), 16 atoms in the conventional cell
Cell: a = 7.926 Å, c = 6.329 Å
In ×4 at 0.0000 0.0000 0.7500; neighbours 8 Se at 3.36 Å
Ga ×4 at 0.0000 0.5000 0.2500; neighbours 4 Se at 2.43 Å
Se ×8 at 0.1646 0.6646 0.0000; neighbours 2 Ga at 2.43 Å, 4 In at 3.36 Å
Volume 99.4 Å³ per formula unit, formation energy −56 kcal/mol

---

Sr2MgCuCl2O2
Space group I-4m2 (No. 119), 16 atoms in the conventional cell
Cell: a = 3.892 Å, c = 24.762 Å
Sr ×4 at 0.5000 0.5000 0.5667; neighbours 4 O at 2.55 Å, 4 Cl at 3.06 Å
Mg ×2 at 0.0000 0.5000 0.7500
Cu ×2 at 0.5000 0.5000 0.0000; neighbours 4 O at 1.95 Å
Cl ×4 at 0.0000 0.0000 0.6204; neighbours 4 Sr at 3.06 Å
O ×4 at 0.0000 0.5000 0.5000; neighbours 2 Cu at 1.95 Å, 4 Sr at 2.55 Å
Volume 187.6 Å³ per formula unit, formation energy −363 kcal/mol

---

Na2Cu3Si4O12
Space group Pnma (No. 62), 84 atoms in the conventional cell
Cell: a = 7.526 Å, b = 10.190 Å, c = 13.523 Å
Na ×4 at 0.5389 0.2500 0.6672; neighbours 6 O at 2.25–2.66 Å
Na ×4 at 0.6891 0.2500 0.9861; neighbours 6 O at 2.25–2.55 Å
Cu ×4 at 0.7628 0.7500 0.7183; neighbours 4 O at 1.90–1.95 Å
Cu ×4 at 0.7525 0.2500 0.4395; neighbours 4 O at 1.93 Å
Cu ×4 at 0.5000 0.0000 0.5000; neighbours 4 O at 1.88–2.03 Å
Si ×8 at 0.3198 0.4651 0.8771; neighbours 4 O at 1.59–1.65 Å
Si ×8 at 0.7788 0.9715 0.3376; neighbours 4 O at 1.59–1.64 Å
O ×8 at 0.2889 0.8809 0.8809; neighbours 1 Si at 1.59 Å, 1 Cu at 1.90 Å, 1 Na at 2.25 Å
O ×8 at 0.4709 0.9216 0.1189; neighbours 2 Si at 1.64 Å, 1 Na at 2.55 Å
O ×8 at 0.2335 0.6294 0.6706; neighbours 1 Si at 1.62 Å, 2 Cu at 1.93–1.95 Å
O ×8 at 0.2379 0.4069 0.7730; neighbours 2 Si at 1.64 Å, 1 Na at 2.34 Å
O ×8 at 0.7161 0.1102 0.5341; neighbours 1 Si at 1.63 Å, 2 Cu at 1.93–2.03 Å, 1 Na at 2.66 Å
O ×8 at 0.3706 0.4061 0.5952; neighbours 1 Si at 1.59 Å, 1 Cu at 1.88 Å, 2 Na at 2.25–2.37 Å
Volume 259.3 Å³ per formula unit, formation energy −1152 kcal/mol